## Polymorphs of LiCuAu2 (computed, machine-learned potential, ±7 meV/atom)

A) Fm-3m, 56.6 Å³ per formula unit, relative energy 12 meV/atom; a = 6.094 Å
   Li (0.500, 0.000, 0.500): 8 Au at 2.64 Å, 6 Cu at 3.05 Å
   Cu (0.500, 0.500, 0.500): 8 Au at 2.64 Å, 6 Li at 3.05 Å
   Au (0.250, 0.250, 0.750): 4 Cu at 2.64 Å, 4 Li at 2.64 Å, 6 Au at 3.05 Å
B) I4/mmm, 57.0 Å³ per formula unit, relative energy 0 meV/atom; a = 3.963 Å, c = 7.255 Å
   Li (0.000, 0.000, 0.000): 8 Au at 2.69 Å, 4 Cu at 2.80 Å
   Cu (0.000, 0.000, 0.500): 8 Au at 2.69 Å, 4 Li at 2.80 Å
   Au (0.500, 0.000, 0.250): 4 Cu at 2.69 Å, 4 Li at 2.69 Å, 4 Au at 2.80 Å


## Polymorphs of LiCuAuO2 (±0.8 kcal/mol)

a) Cm, 56.6 Å³ per formula unit, energy above the lowest 0.6 kcal/mol; a = 4.981 Å, b = 3.668 Å, c = 6.612 Å, β = 110.3 °
   Li (0.752, 0.000, 0.286): 4 O at 1.88–2.18 Å
   Cu (0.954, 0.500, 0.569): 4 O at 1.95–2.03 Å
   Au (0.529, 0.500, 0.967): 2 O at 2.02–2.05 Å
   O (0.883, 0.000, 0.636): 3 Cu at 1.95–2.03 Å, 1 Au at 2.05 Å, 1 Li at 2.18 Å
   O (0.632, 0.500, 0.291): 3 Li at 1.88–1.93 Å, 1 Cu at 1.97 Å, 1 Au at 2.02 Å
b) I4mm, 53.1 Å³ per formula unit, energy above the lowest 0.0 kcal/mol; a = 2.873 Å, c = 12.855 Å
   Li (0.000, 0.000, 0.350): 5 O at 2.03–2.22 Å
   Cu (0.500, 0.500, 0.194): 5 O at 2.04–2.11 Å
   Au (0.000, 0.000, 0.013): 2 O at 1.99–2.11 Å
   O (0.500, 0.500, 0.358): 1 Au at 1.99 Å, 4 Li at 2.03 Å, 1 Cu at 2.11 Å
   O (0.000, 0.000, 0.178): 4 Cu at 2.04 Å, 1 Au at 2.11 Å, 1 Li at 2.22 Å


## Polymorphs of LiCuBO3 (±0.9 kcal/mol)

A) P-1, 54.5 Å³ per formula unit, energy above the lowest 0.6 kcal/mol
   Li: 4 O at 1.86–1.99 Å
   Cu: 5 O at 1.96–2.11 Å
   B: 3 O at 1.36–1.40 Å
   O: 1 B at 1.36–1.40 Å, 1 to 2 Li at 1.86–1.99 Å, 1 to 2 Cu at 1.96–2.11 Å
B) Cc, 54.1 Å³ per formula unit, energy above the lowest 0.0 kcal/mol
   Li: 4 O at 1.86–2.06 Å
   Cu: 5 O at 1.96–2.07 Å
   B: 3 O at 1.35–1.40 Å
   O: 1 B at 1.35–1.40 Å, 1 to 2 Cu at 1.96–2.07 Å, 1 to 2 Li at 1.86–2.06 Å
C) Pbca, 54.3 Å³ per formula unit, energy above the lowest 2.8 kcal/mol
   Li: 5 O at 1.90–2.30 Å
   Cu: 5 O at 1.95–2.29 Å
   B: 3 O at 1.34–1.41 Å
   O: 1 B at 1.34–1.41 Å, 0 to 3 Cu at 1.95–2.29 Å, 0 to 4 Li at 1.90–2.30 Å
D) P-6, 54.7 Å³ per formula unit, energy above the lowest 2.1 kcal/mol
   Li: 4 O at 1.87–2.00 Å
   Cu: 5 O at 2.01–2.07 Å
   B: 3 O at 1.38 Å
   O: 1 B at 1.38 Å, 1 to 2 Li at 1.87–2.00 Å, 1 to 2 Cu at 2.01–2.07 Å
E) P1, 55.8 Å³ per formula unit, energy above the lowest 5.9 kcal/mol
   Li: 4 to 5 O at 1.93–2.46 Å
   Cu: 5 O at 1.90–2.25 Å
   B: 3 O at 1.37 Å
   O: 1 B at 1.37 Å, 1 to 2 Cu at 1.90–2.25 Å, 1 to 2 Li at 1.93–2.46 Å
F) P1, 55.9 Å³ per formula unit, energy above the lowest 6.0 kcal/mol
   Li: 4 to 5 O at 1.93–2.47 Å
   Cu: 5 O at 1.90–2.27 Å
   B: 3 O at 1.36–1.38 Å
   O: 1 B at 1.36–1.38 Å, 1 to 2 Cu at 1.90–2.27 Å, 1 to 2 Li at 1.93–2.47 Å